Isostructural Z3Si, Z = Pr, Nd, Sm, Gd, Tb, Ho and Tm, P6_3/mmc (No. 194) (calculated, ±0.05 eV per atom)

compound,a (Å),c (Å),volume per formula unit (Å³),shortest distance from Z (Å),formation energy (eV per formula unit)
Pr3Si,6.794,5.185,103.6,3.12,-1.34
Nd3Si,6.745,5.191,102.3,3.11,-1.36
Sm3Si,6.650,5.202,99.6,3.11,-1.39
Gd3Si,6.639,5.271,100.6,3.15,-1.16
Tb3Si,6.596,5.186,97.7,3.12,-1.21
Ho3Si,6.522,5.149,94.8,3.11,-1.19
Tm3Si,6.474,5.126,93.0,3.10,-1.13

---

Isostructural Q3Th, Q = Tb, Ho, Tm and Lu, P6_3/mmc (No. 194) (±0.07 eV per atom)

| compound | a (Å) | c (Å) | shortest distance from Q (Å) | energy of formation (eV per formula unit) |
| --- | --- | --- | --- | --- |
| Tb3Th | 7.146 | 5.721 | 3.52 | 0.08 |
| Ho3Th | 7.097 | 5.671 | 3.50 | 0.05 |
| Tm3Th | 7.066 | 5.647 | 3.48 | 0.02 |
| Lu3Th | 7.060 | 5.622 | 3.47 | 0.03 |

---

Isostructural LAg, L = La, Pr, Sm and Yb, Pm-3m (No. 221) (±0.05 eV per atom)

compound,a (Å),formation energy (eV per formula unit)
LaAg,3.790,−0.41
PrAg,3.713,−0.45
SmAg,3.665,−0.52
YbAg,3.650,−0.53